## Crystal structures (calculated, ±0.7 kcal/mol per atom)

Li5VSi2O8
Space group C2 (No. 5), 32 atoms in the conventional cell
Cell: a = 7.242 Å, b = 7.384 Å, c = 6.213 Å, β = 90.62 °
Li ×4 at 0.3157 0.4852 0.2354; neighbours 4 O at 1.89–2.18 Å
Li ×2 at 0.0000 0.6984 0.5000; neighbours 4 O at 1.85–2.07 Å
Li ×2 at 0.0000 0.3291 0.0000; neighbours 4 O at 1.92–1.96 Å
Li ×2 at 0.0000 0.6808 0.0000; neighbours 4 O at 1.91–1.97 Å
V ×2 at 0.0000 0.3226 0.5000; neighbours 4 O at 1.87–1.91 Å
Si ×4 at 0.3249 0.4940 0.7568; neighbours 4 O at 1.60–1.68 Å
O ×4 at 0.1968 0.5003 0.9640; neighbours 1 Si at 1.60 Å, 3 Li at 1.89–1.97 Å
O ×4 at 0.1951 0.4958 0.5330; neighbours 1 Si at 1.67 Å, 1 V at 1.91 Å, 2 Li at 2.06 Å
O ×4 at 0.0421 0.1795 0.2569; neighbours 1 Si at 1.68 Å, 1 V at 1.87 Å, 2 Li at 1.96–2.18 Å
O ×4 at 0.0310 0.8299 0.2498; neighbours 1 Si at 1.60 Å, 3 Li at 1.85–1.94 Å
Volume 166.1 Å³ per formula unit, formation energy -1000 kcal/mol

WO5
Space group P-1 (No. 2), 12 atoms in the conventional cell
Cell: a = 3.914 Å, b = 5.090 Å, c = 8.120 Å, α = 101.13 °, β = 94.72 °, γ = 96.11 °
W ×2 at 0.8161 0.6566 0.1531; neighbours 7 O at 1.69–2.15 Å
O ×2 at 0.7373 0.7088 0.3991; neighbours 2 O at 1.44–1.49 Å, 1 W at 2.02 Å
O ×2 at 0.9029 0.2390 0.6265; neighbours 1 O at 1.44 Å, 1 W at 1.97 Å
O ×2 at 0.7776 0.9727 0.1227; neighbours 1 W at 1.69 Å
O ×2 at 0.2699 0.5843 0.0764; neighbours 3 W at 1.98–2.15 Å
O ×2 at 0.6508 0.4204 0.3121; neighbours 1 O at 1.49 Å, 1 W at 2.03 Å
Volume 78.5 Å³ per formula unit, formation energy -139 kcal/mol

YV2S4
Space group Imma (No. 74), 28 atoms in the conventional cell
Cell: a = 7.368 Å, b = 7.576 Å, c = 10.415 Å
Y ×4 at 0.5000 0.5000 0.0000; neighbours 6 S at 2.68 Å
V ×4 at 0.0000 0.7500 0.1335; neighbours 4 S at 2.33 Å
V ×4 at 0.2500 0.2500 0.2500; neighbours 6 S at 2.51–2.53 Å
S ×8 at 0.0000 0.5204 0.7582; neighbours 3 V at 2.34–2.53 Å, 1 Y at 2.69 Å
S ×8 at 0.7569 0.2500 0.0093; neighbours 2 V at 2.33–2.51 Å, 2 Y at 2.68 Å
Volume 145.3 Å³ per formula unit, formation energy -225 kcal/mol

BaZnCr4O8
Space group P-31m (No. 162), 14 atoms in the conventional cell
Cell: a = 5.320 Å, c = 7.137 Å
Ba ×1 at 0.0000 0.0000 0.0000; neighbours 12 O at 2.85–3.07 Å
Zn ×1 at 0.0000 0.0000 0.5000; neighbours 6 O at 2.11 Å
Cr ×4 at 0.3333 0.6667 0.7420; neighbours 4 O at 1.84–1.88 Å
O ×6 at 0.3165 0.3165 0.6786; neighbours 2 Cr at 1.88 Å, 1 Zn at 2.11 Å, 1 Ba at 2.85 Å
O ×2 at 0.3333 0.6667 0.0000; neighbours 2 Cr at 1.84 Å, 3 Ba at 3.07 Å
Volume 175.0 Å³ per formula unit, formation energy -641 kcal/mol
Same arrangement of atoms: BaCaV4O8, BaZnCu4O8, BaMgMn4O8, BaZnV4O8

Cu4CeIn3Se8
Space group P-4 (No. 81), 16 atoms in the conventional cell
Cell: a = 5.803 Å, c = 11.939 Å
Ce ×1 at 0.5000 0.5000 0.5000; neighbours 4 Se at 2.82 Å
In ×2 at 0.0000 0.5000 0.2376; neighbours 4 Se at 2.58 Å
In ×1 at 0.0000 0.0000 0.0000; neighbours 4 Se at 2.60 Å
Cu ×2 at 0.5000 0.0000 0.2454; neighbours 4 Se at 2.43–2.45 Å
Cu ×1 at 0.5000 0.5000 0.0000; neighbours 4 Se at 2.42 Å
Cu ×1 at 0.0000 0.0000 0.5000; neighbours 4 Se at 2.47 Å
Se ×4 at 0.2292 0.7850 0.3608; neighbours 2 Cu at 2.43–2.47 Å, 1 In at 2.58 Å, 1 Ce at 2.82 Å
Se ×4 at 0.7508 0.2773 0.8800; neighbours 2 Cu at 2.42–2.45 Å, 2 In at 2.58 Å
Volume 402.0 Å³ per formula unit, formation energy -269 kcal/mol

CrV2O6
Space group C2 (No. 5), 36 atoms in the conventional cell
Cell: a = 10.192 Å, b = 8.945 Å, c = 5.381 Å, β = 111.23 °
V ×4 at 0.2933 0.0970 0.9744; neighbours 4 O at 1.67–1.77 Å
V ×4 at 0.2821 0.8819 0.4351; neighbours 5 O at 1.66–2.16 Å
Cr ×2 at 0.5000 0.4178 0.0000; neighbours 6 O at 1.96–2.02 Å
Cr ×2 at 0.5000 0.5734 0.5000; neighbours 6 O at 1.92–1.99 Å
O ×4 at 0.1114 0.0739 0.8894; neighbours 1 V at 1.75 Å, 2 Cr at 1.99–2.02 Å
O ×4 at 0.3342 0.2870 0.9505; neighbours 2 V at 1.77–2.16 Å, 1 Cr at 1.99 Å
O ×4 at 0.0989 0.9208 0.3876; neighbours 1 V at 1.82 Å, 2 Cr at 1.92–1.96 Å
O ×4 at 0.3442 0.9949 0.7655; neighbours 2 V at 1.67–1.94 Å
O ×4 at 0.3672 0.0251 0.2845; neighbours 2 V at 1.69–1.89 Å
O ×4 at 0.3688 0.7237 0.5438; neighbours 1 V at 1.66 Å, 1 Cr at 1.97 Å
Volume 114.3 Å³ per formula unit, formation energy -483 kcal/mol